## Polymorphs of LiGdO2 (computed, ±3 kJ/mol)

1) Pnma, 51.1 Å³ per formula unit, relative energy 0.0 kJ/mol; a = 11.314 Å, b = 3.423 Å, c = 5.283 Å
   Li (0.065, 0.750, 0.905): 4 O at 1.89–2.18 Å
   Gd (0.640, 0.250, 0.045): 6 O at 2.23–2.43 Å
   O (0.973, 0.250, 0.744): 3 Li at 1.90–2.18 Å, 3 Gd at 2.38–2.43 Å
   O (0.798, 0.250, 0.300): 1 Li at 1.89 Å, 3 Gd at 2.23–2.26 Å

2) P2_1/c, 53.8 Å³ per formula unit, relative energy 6.6 kJ/mol; a = 6.334 Å, b = 6.082 Å, c = 6.474 Å, β = 120.4 °
   Li (0.305, 0.162, 0.585): 3 O at 1.86–1.96 Å
   Gd (0.227, 0.866, 0.969): 6 O at 2.24–2.39 Å
   O (0.023, 0.186, 0.870): 1 Li at 1.86 Å, 3 Gd at 2.24–2.32 Å
   O (0.448, 0.895, 0.764): 2 Li at 1.93–1.96 Å, 3 Gd at 2.33–2.39 Å

3) C2/c, 53.9 Å³ per formula unit, relative energy 20.0 kJ/mol; a = 6.334 Å, b = 6.336 Å, c = 6.209 Å, β = 120.1 °
   Li (0.500, 0.347, 0.750): 2 O at 2.02 Å
   Gd (0.500, 0.872, 0.750): 6 O at 2.26–2.34 Å
   O (0.796, 0.361, 0.314): 1 Li at 2.02 Å, 3 Gd at 2.26–2.34 Å

## Polymorphs of LiGdSe2 (±7 meV/atom)

a) R-3m, 92.0 Å³ per formula unit, relative energy 0 meV/atom; a = 4.066 Å, c = 19.273 Å
   Li (0.333, 0.667, 0.167): 6 Se at 2.82 Å
   Gd (0.000, 0.000, 0.000): 6 Se at 2.87 Å
   Se (0.667, 0.333, 0.085): 3 Li at 2.82 Å, 3 Gd at 2.87 Å
b) P4/mmm, 92.7 Å³ per formula unit, relative energy 81 meV/atom; a = 4.081 Å, c = 5.568 Å
   Li (0.500, 0.500, 0.000): 6 Se at 2.78–2.89 Å
   Gd (0.000, 0.000, 0.500): 6 Se at 2.78–2.89 Å
   Se (0.500, 0.500, 0.500): 2 Li at 2.78 Å, 4 Gd at 2.89 Å
   Se (0.000, 0.000, 0.000): 2 Gd at 2.78 Å, 4 Li at 2.89 Å
c) I4_1/amd, 93.1 Å³ per formula unit, relative energy 18 meV/atom; a = 5.693 Å, c = 11.486 Å; origin choice 2
   Li (0.500, 0.750, 0.875): 6 Se at 2.85–2.89 Å
   Gd (0.000, 0.250, 0.875): 6 Se at 2.85 Å
   Se (0.000, 0.250, 0.124): 3 Li at 2.85–2.89 Å, 3 Gd at 2.85 Å